## Polymorphs of VC2O6 (calculated, machine-learned potential, ±7 meV/atom)

A) Cc, 105.6 Å³ per formula unit, energy above the lowest 27 meV/atom; a = 8.943 Å, b = 13.794 Å, c = 8.093 Å, β = 122.2 °
   V: 6 O at 1.78–1.99 Å
   C: 3 O at 1.25–1.32 Å
   O: 1 C at 1.25–1.32 Å, 1 V at 1.78–1.99 Å

B) C2/c, 105.7 Å³ per formula unit, energy above the lowest 31 meV/atom; a = 8.018 Å, b = 8.977 Å, c = 6.121 Å, β = 106.3 °
   V: 6 O at 1.82–1.96 Å
   C: 3 O at 1.25–1.32 Å
   O: 1 C at 1.25–1.32 Å, 1 V at 1.82–1.96 Å

C) P2_1/c, 92.8 Å³ per formula unit, energy above the lowest 3 meV/atom; a = 4.535 Å, b = 5.160 Å, c = 9.090 Å, β = 119.2 °
   V: 6 O at 1.85–1.98 Å
   C: 3 O at 1.25–1.31 Å
   O: 1 C at 1.25–1.31 Å, 1 V at 1.85–1.98 Å

D) Pna2_1, 119.1 Å³ per formula unit, energy above the lowest 0 meV/atom; a = 7.671 Å, b = 6.862 Å, c = 9.052 Å
   V: 6 O at 1.60–2.38 Å
   C: 3 O at 1.23–1.39 Å
   O: 0 to 2 V at 1.60–2.38 Å, 0 to 2 C at 1.23–1.39 Å

E) P-1, 90.5 Å³ per formula unit, energy above the lowest 25 meV/atom; a = 4.607 Å, b = 4.634 Å, c = 4.827 Å, α = 89.9 °, β = 89.7 °, γ = 61.5 °
   V: 6 O at 1.86–1.97 Å
   C: 3 O at 1.26–1.30 Å
   O: 1 C at 1.26–1.30 Å, 1 V at 1.86–1.97 Å

---

## Polymorphs of VCl2O (±3 kJ/mol)

A) C2/c, 75.1 Å³ per formula unit, energy above the lowest 0.0 kJ/mol; a = 12.114 Å, b = 3.816 Å, c = 6.763 Å, β = 106.2 °
   V (0.500, 0.586, 0.750): 2 O at 1.61–2.21 Å, 4 Cl at 2.37 Å
   Cl (0.860, 1.000, 0.930): 2 V at 2.37 Å
   O (0.500, 0.993, 0.250): 2 V at 1.61–2.21 Å
B) Imm2, 75.0 Å³ per formula unit, energy above the lowest 0.4 kJ/mol; a = 3.388 Å, b = 11.633 Å, c = 3.806 Å
   V (0.000, 0.000, 0.561): 2 O at 1.61–2.20 Å, 4 Cl at 2.37 Å
   Cl (0.000, 0.360, 0.978): 2 V at 2.37 Å
   O (0.000, 0.000, 0.983): 2 V at 1.61–2.20 Å

---

## Polymorphs of VCl3O6 (±6 kJ/mol)

a) P1, 170.4 Å³ per formula unit, relative energy 73.3 kJ/mol; a = 4.811 Å, b = 5.850 Å, c = 12.169 Å, α = 85.4 °, β = 86.5 °, γ = 89.4 °
   V: 4 O at 1.60–2.27 Å, 1 to 2 Cl at 2.42–2.50 Å
   Cl: 1 to 3 O at 1.45–1.70 Å, 0 to 1 V at 2.42–2.50 Å
   O: 0 to 2 Cl at 1.45–1.70 Å, 0 to 1 V at 1.60–2.27 Å
b) P1, 178.4 Å³ per formula unit, relative energy 0.0 kJ/mol; a = 4.596 Å, b = 6.033 Å, c = 12.970 Å, α = 84.7 °, β = 86.4 °, γ = 86.1 °
   V: 4 to 5 O at 1.60–2.67 Å, 2 Cl at 2.40–3.17 Å
   Cl: 0 to 3 O at 1.45–1.61 Å, 0 to 1 V at 2.40–3.17 Å, 0 to 1 Cl at 2.13 Å
   O: 0 to 1 Cl at 1.45–1.61 Å, 0 to 1 V at 1.60–2.67 Å

---

## Polymorphs of VCl4 (±3 kJ/mol)

1) P2/c, 128.2 Å³ per formula unit, relative energy 14.3 kJ/mol
   V: 5 Cl at 2.10–2.37 Å
   Cl: 2 V at 2.37 Å
   Cl: 1 V at 2.10 Å
   Cl: 1 V at 2.17 Å
   Cl: 1 V at 2.17 Å
2) C2/c, 137.0 Å³ per formula unit, relative energy 0.0 kJ/mol
   V: 4 Cl at 2.12–2.15 Å
   Cl: 1 V at 2.15 Å
   Cl: 1 V at 2.12 Å
   Cl: 1 V at 2.13 Å
   Cl: 1 V at 2.12 Å
3) P2_1/c, 137.4 Å³ per formula unit, relative energy 0.0 kJ/mol
   V: 4 Cl at 2.13 Å
   Cl: 1 V at 2.13 Å
   Cl: 1 V at 2.13 Å
   Cl: 1 V at 2.13 Å
   Cl: 1 V at 2.13 Å

---

## Polymorphs of VCo2Zn (±7 meV/atom)

1) I4/mmm, 46.7 Å³ per formula unit, relative energy 2 meV/atom; a = 3.907 Å, c = 6.121 Å
   V (0.500, 0.500, 0.500): 8 Co at 2.48 Å, 6 Zn at 2.76–3.06 Å
   Zn (0.500, 0.500, 0.000): 8 Co at 2.48 Å, 6 V at 2.76–3.06 Å
   Co (0.500, 0.000, 0.750): 4 V at 2.48 Å, 4 Zn at 2.48 Å, 6 Co at 2.76–3.06 Å

2) Fm-3m, 46.9 Å³ per formula unit, relative energy 0 meV/atom; a = 5.724 Å
   V (0.000, 0.000, 0.000): 8 Co at 2.48 Å, 6 Zn at 2.86 Å
   Zn (0.000, 0.000, 0.500): 8 Co at 2.48 Å, 6 V at 2.86 Å
   Co (0.250, 0.250, 0.250): 4 Zn at 2.48 Å, 4 V at 2.48 Å, 6 Co at 2.86 Å

---

## Polymorphs of VCo3 (±0.6 kcal/mol)

1) P6_3/mmc, 43.5 Å³ per formula unit, relative energy 0.0 kcal/mol; a = 4.982 Å, c = 12.133 Å
   V (0.000, 0.000, 0.750): 12 Co at 2.49 Å, 6 V at 3.48 Å
   V (0.333, 0.667, 0.089): 12 Co at 2.45–2.53 Å, 6 V at 3.48–3.59 Å
   Co (0.496, 0.504, 0.750): 8 Co at 2.43–2.55 Å, 4 V at 2.45–2.49 Å
   Co (0.166, 0.834, 0.917): 8 Co at 2.47–2.50 Å, 4 V at 2.49–2.53 Å

2) R-3m, 45.7 Å³ per formula unit, relative energy 17.6 kcal/mol; a = 2.528 Å, c = 24.775 Å
   V (0.000, 0.000, 0.000): 6 V at 2.53 Å, 12 Co at 2.59–3.62 Å
   Co (0.667, 0.333, 0.086): 9 Co at 2.47–2.53 Å, 6 V at 2.59–3.62 Å
   Co (0.333, 0.667, 0.167): 12 Co at 2.47–2.53 Å

3) P6_3/mmc, 43.5 Å³ per formula unit, relative energy 0.4 kcal/mol; a = 5.004 Å, c = 4.014 Å
   V (0.333, 0.667, 0.250): 12 Co at 2.49 Å, 6 V at 3.52 Å
   Co (0.836, 0.164, 0.250): 8 Co at 2.46–2.55 Å, 4 V at 2.49 Å

4) Pm-3m, 43.5 Å³ per formula unit, relative energy 0.2 kcal/mol; a = 3.516 Å
   V (0.500, 0.500, 0.500): 12 Co at 2.49 Å, 6 V at 3.52 Å
   Co (0.500, 0.000, 0.000): 4 V at 2.49 Å, 8 Co at 2.49 Å